# Crystal structures (calculated, machine-learned potential, ±0.07 eV per atom)

### Sr2Mg
Space group I4/mmm (No. 139), 6 atoms in the conventional cell
Cell: a = 4.182 Å, c = 14.483 Å
Sr ×4 at 0.0000 0.0000 0.1429; neighbours 4 Mg at 3.61 Å, 9 Sr at 4.14–4.29 Å
Mg ×2 at 0.5000 0.5000 0.0000; neighbours 8 Sr at 3.61 Å
Volume 126.6 Å³ per formula unit, formation energy -0.10 eV per formula unit

### Li2FeSi4O10
Space group P2_1/c (No. 14), 68 atoms in the conventional cell
Cell: a = 7.262 Å, b = 9.860 Å, c = 14.804 Å, β = 116.54 °
Li ×4 at 0.9785 0.8190 0.5961; neighbours 3 O at 1.89–1.98 Å
Li ×4 at 0.5638 0.1399 0.2635; neighbours 3 O at 1.86–1.91 Å
Fe ×4 at 0.7625 0.9028 0.3629; neighbours 4 O at 1.95–2.15 Å
Si ×4 at 0.6102 0.7934 0.1388; neighbours 4 O at 1.59–1.66 Å
Si ×4 at 0.6881 0.5086 0.1483; neighbours 4 O at 1.58–1.67 Å
Si ×4 at 0.1154 0.9609 0.7992; neighbours 4 O at 1.61–1.63 Å
Si ×4 at 0.8019 0.2241 0.5425; neighbours 4 O at 1.61 Å
O ×4 at 0.1148 0.5241 0.7439; neighbours 2 Si at 1.62 Å
O ×4 at 0.3067 0.5941 0.9347; neighbours 2 Si at 1.61 Å
O ×4 at 0.9958 0.1761 0.5256; neighbours 1 Si at 1.61 Å, 1 Li at 1.89 Å, 1 Fe at 1.96 Å
O ×4 at 0.1681 0.9267 0.7068; neighbours 1 Si at 1.61 Å, 2 Li at 1.91 Å, 1 Fe at 2.15 Å
O ×4 at 0.2748 0.3367 0.8859; neighbours 2 Si at 1.66 Å, 1 Li at 1.98 Å
O ×4 at 0.6235 0.7762 0.2484; neighbours 1 Si at 1.59 Å, 1 Li at 1.86 Å, 1 Fe at 1.98 Å
O ×4 at 0.2739 0.0732 0.8743; neighbours 2 Si at 1.62 Å
O ×4 at 0.8711 0.3263 0.6370; neighbours 2 Si at 1.61 Å
O ×4 at 0.3704 0.7982 0.0565; neighbours 2 Si at 1.61 Å
O ×4 at 0.5197 0.0076 0.3424; neighbours 1 Si at 1.58 Å, 1 Li at 1.87 Å, 1 Fe at 1.95 Å
Volume 237.1 Å³ per formula unit, formation energy -47.78 eV per formula unit

### Li4Mn5Fe3O16
Space group Cm (No. 8), 56 atoms in the conventional cell
Cell: a = 10.017 Å, b = 5.735 Å, c = 9.258 Å, β = 91.18 °
Li ×2 at 0.3283 0.0000 0.8967; neighbours 4 O at 1.90–1.99 Å
Li ×2 at 0.0056 0.0000 0.9958; neighbours 4 O at 1.74–1.96 Å
Li ×2 at 0.0016 0.0000 0.4931; neighbours 4 O at 1.73–1.94 Å
Li ×2 at 0.1619 0.5000 0.3972; neighbours 4 O at 1.89–1.94 Å
Mn ×2 at 0.3366 0.0000 0.4835; neighbours 6 O at 1.88–2.08 Å
Mn ×2 at 0.1731 0.0000 0.2147; neighbours 6 O at 1.86–1.97 Å
Mn ×2 at 0.1697 0.5000 0.9858; neighbours 6 O at 1.87–2.01 Å
Mn ×4 at 0.0843 0.7450 0.7139; neighbours 6 O at 1.88–1.96 Å, 1 Mn at 2.81 Å
Fe ×4 at 0.4170 0.2453 0.2106; neighbours 6 O at 1.93–2.08 Å
Fe ×2 at 0.3304 0.5000 0.7109; neighbours 6 O at 1.96–2.04 Å
O ×4 at 0.4196 0.2469 0.5979; neighbours 1 Li at 1.94 Å, 2 Mn at 1.94 Å, 1 Fe at 2.01 Å
O ×2 at 0.4770 0.0000 0.3526; neighbours 1 Mn at 1.88 Å, 1 Li at 1.89 Å, 2 Fe at 2.01 Å
O ×2 at 0.3263 0.0000 0.1022; neighbours 1 Mn at 1.87 Å, 1 Li at 1.90 Å, 2 Fe at 1.94 Å
O ×2 at 0.0093 0.0000 0.3061; neighbours 1 Li at 1.73 Å, 1 Mn at 1.86 Å, 2 Fe at 1.93 Å
O ×2 at 0.0063 0.0000 0.8082; neighbours 1 Li at 1.74 Å, 2 Mn at 1.88 Å, 1 Fe at 1.96 Å
O ×4 at 0.2557 0.2156 0.3466; neighbours 2 Mn at 1.91–1.94 Å, 1 Li at 1.94 Å, 1 Fe at 2.08 Å
O ×2 at 0.3322 0.5000 0.0891; neighbours 1 Mn at 1.87 Å, 1 Li at 1.96 Å, 2 Fe at 2.02 Å
O ×2 at 0.1643 0.0000 0.6050; neighbours 1 Li at 1.91 Å, 3 Mn at 1.96–2.08 Å
O ×4 at 0.2328 0.7229 0.8437; neighbours 2 Mn at 1.90–1.95 Å, 1 Li at 1.91 Å, 1 Fe at 2.04 Å
O ×2 at 0.1576 0.5000 0.6057; neighbours 2 Mn at 1.88 Å, 1 Li at 1.93 Å, 1 Fe at 1.97 Å
O ×4 at 0.0904 0.7489 0.0987; neighbours 1 Li at 1.92 Å, 2 Mn at 1.95–1.97 Å, 1 Fe at 2.04 Å
O ×2 at 0.0188 0.5000 0.8387; neighbours 3 Mn at 1.94–2.01 Å, 1 Li at 1.99 Å
Volume 265.9 Å³ per formula unit, formation energy -54.60 eV per formula unit

### Cr2H21N6I7O3
Space group P2_1/c (No. 14), 156 atoms in the conventional cell
Cell: a = 7.961 Å, b = 11.271 Å, c = 26.583 Å, β = 91.83 °
Cr ×4 at 0.7559 0.2288 0.6071; neighbours 3 O at 1.97 Å, 3 N at 2.07 Å
Cr ×4 at 0.7657 0.1044 0.6903; neighbours 3 O at 1.96 Å, 3 N at 2.06–2.08 Å
H ×4 at 0.7514 0.2094 0.5061; neighbours 1 N at 1.02 Å
H ×4 at 0.6701 0.0918 0.5321; neighbours 1 N at 1.02 Å
H ×4 at 0.8737 0.1095 0.5326; neighbours 1 N at 1.02 Å
H ×4 at 0.9528 0.3705 0.5535; neighbours 1 N at 1.02 Å
H ×4 at 0.5839 0.3753 0.5475; neighbours 1 N at 1.02 Å
H ×4 at 0.4512 0.3012 0.5810; neighbours 1 N at 1.02 Å
H ×4 at 0.0477 0.3360 0.6071; neighbours 1 N at 1.02 Å
H ×4 at 0.8991 0.4349 0.6057; neighbours 1 N at 1.02 Å
H ×4 at 0.5538 0.4135 0.6056; neighbours 1 N at 1.02 Å
H ×4 at 0.4935 0.1221 0.6371; neighbours 1 O at 0.97 Å
H ×4 at 0.0333 0.1428 0.6422; neighbours 1 O at 0.97 Å
H ×4 at 0.8987 0.8982 0.6773; neighbours 1 N at 1.02 Å
H ×4 at 0.6996 0.8932 0.6605; neighbours 1 N at 1.02 Å
H ×4 at 0.6574 0.3171 0.6898; neighbours 1 O at 0.97 Å
H ×4 at 0.7573 0.8751 0.7199; neighbours 1 N at 1.02 Å
H ×4 at 0.4700 0.1072 0.7322; neighbours 1 N at 1.02 Å
H ×4 at 0.0618 0.1450 0.7334; neighbours 1 N at 1.02 Å
H ×4 at 0.0308 0.5494 0.7304; neighbours 1 N at 1.02 Å
H ×4 at 0.4024 0.5296 0.7310; neighbours 1 N at 1.02 Å
H ×4 at 0.3968 0.6749 0.7304; neighbours 1 N at 1.02 Å
H ×4 at 0.0830 0.6898 0.7294; neighbours 1 N at 1.02 Å
I ×4 at 0.2840 0.3059 0.6855
I ×4 at 0.2443 0.1250 0.5362; neighbours 1 I at 2.92 Å
I ×4 at 0.2411 0.5517 0.5363; neighbours 1 I at 2.87 Å
I ×4 at 0.7367 0.7407 0.5573; neighbours 2 I at 2.92–2.94 Å
I ×4 at 0.2438 0.7297 0.6133; neighbours 2 I at 2.87–2.97 Å
I ×4 at 0.7229 0.6076 0.6520; neighbours 1 I at 2.94 Å
I ×4 at 0.2606 0.9064 0.6960; neighbours 1 I at 2.97 Å
N ×4 at 0.7629 0.1536 0.5361; neighbours 3 H at 1.02 Å, 1 Cr at 2.07 Å
N ×4 at 0.9334 0.3554 0.5906; neighbours 3 H at 1.02 Å, 1 Cr at 2.07 Å
N ×4 at 0.5656 0.3419 0.5825; neighbours 3 H at 1.02 Å, 1 Cr at 2.07 Å
N ×4 at 0.7816 0.9218 0.6880; neighbours 3 H at 1.02 Å, 1 Cr at 2.06 Å
N ×4 at 0.9484 0.1218 0.7474; neighbours 3 H at 1.02 Å, 1 Cr at 2.08 Å
N ×4 at 0.5901 0.1031 0.7465; neighbours 3 H at 1.02 Å, 1 Cr at 2.08 Å
O ×4 at 0.9210 0.1140 0.6345; neighbours 1 H at 0.97 Å, 2 Cr at 1.96 Å
O ×4 at 0.6087 0.1005 0.6312; neighbours 1 H at 0.97 Å, 2 Cr at 1.98 Å
O ×4 at 0.7575 0.2777 0.6786; neighbours 1 H at 0.97 Å, 2 Cr at 1.98 Å
Volume 596.0 Å³ per formula unit, formation energy -24.03 eV per formula unit

### U3Ni3Sb4
Space group I-43d (No. 220), 40 atoms in the conventional cell
Cell: a = 9.355 Å
U ×12 at 0.2500 0.8750 0.0000; neighbours 4 Ni at 2.86 Å, 8 Sb at 3.22–3.25 Å, 8 U at 4.38 Å
Ni ×12 at 0.2500 0.3750 0.0000; neighbours 4 Sb at 2.61 Å, 4 U at 2.86 Å
Sb ×16 at 0.4182 0.5818 0.0818; neighbours 3 Ni at 2.61 Å, 6 U at 3.22–3.25 Å
Volume 204.7 Å³ per formula unit, formation energy -7.31 eV per formula unit

### CuWO3F2
Space group P2_1/m (No. 11), 14 atoms in the conventional cell
Cell: a = 3.670 Å, b = 9.568 Å, c = 5.222 Å, β = 106.13 °
Cu ×2 at 0.5000 0.5000 0.0000; neighbours 2 O at 1.89 Å, 2 F at 1.94 Å
W ×2 at 0.2808 0.2500 0.4638; neighbours 4 O at 1.74–1.90 Å, 2 F at 2.11 Å
O ×4 at 0.6291 0.6094 0.3148; neighbours 1 W at 1.74 Å, 1 Cu at 1.89 Å
O ×2 at 0.7482 0.2500 0.3747; neighbours 2 W at 1.88–1.90 Å
F ×4 at 0.8466 0.8902 0.8610; neighbours 1 Cu at 1.94 Å, 1 W at 2.11 Å
Volume 88.1 Å³ per formula unit, formation energy -14.49 eV per formula unit


# Crystal structure (±0.03 eV/atom)

SrMnO3
Space group R3m (No. 160), 15 atoms in the conventional cell
Cell: a = 5.363 Å, c = 6.595 Å
Sr ×3 at 0.3333 0.6667 0.1633; neighbours 12 O at 2.65–2.72 Å
Mn ×3 at 0.3333 0.6667 0.6565; neighbours 6 O at 1.84–1.96 Å
O ×9 at 0.1656 0.8344 0.8376; neighbours 2 Mn at 1.84–1.96 Å, 4 Sr at 2.65–2.72 Å
Volume 54.7 Å³ per formula unit, formation energy -2.520 eV/atom


# Polymorphs of SrMg6MnO8 (±10 kJ/mol)

A) P4/mmm, 171.6 Å³ per formula unit, relative energy 44.4 kJ/mol; a = 4.442 Å, c = 8.696 Å
   Sr: 6 O at 2.22–2.32 Å
   Mg: 6 O at 2.09–2.26 Å
   Mn: 6 O at 2.03–2.22 Å
   O: 0 to 2 Mn at 2.03–2.22 Å, 4 to 6 Mg at 2.09–2.26 Å, 0 to 2 Sr at 2.22–2.32 Å

B) P4/mmm, 170.6 Å³ per formula unit, relative energy 0.0 kJ/mol; a = 4.434 Å, c = 8.676 Å
   Sr: 6 O at 2.22–2.37 Å
   Mg: 6 O at 1.97–2.29 Å
   Mn: 6 O at 2.22–2.25 Å
   O: 2 to 6 Mg at 1.97–2.29 Å, 0 to 2 Mn at 2.22–2.25 Å, 0 to 2 Sr at 2.22–2.37 Å


# Polymorphs of Sr13Mn8O30 (±7 meV/atom)

A) P1, 775.5 Å³ per formula unit, energy above the lowest 299 meV/atom; a = 8.221 Å, b = 9.333 Å, c = 10.177 Å, α = 87.6 °, β = 85.0 °, γ = 86.0 °
   Sr: 6 to 9 O at 2.34–3.33 Å
   Mn: 4 to 5 O at 1.77–2.23 Å, 0 to 1 Mn at 2.71 Å
   O: 0 to 3 Mn at 1.77–2.23 Å, 0 to 5 Sr at 2.34–3.33 Å, 0 to 1 O at 1.44–1.52 Å
B) P-1, 675.9 Å³ per formula unit, energy above the lowest 0 meV/atom; a = 6.751 Å, b = 9.639 Å, c = 10.393 Å, α = 90.6 °, β = 91.9 °, γ = 90.4 °
   Sr: 8 to 10 O at 2.38–3.16 Å
   Mn: 6 O at 1.80–2.10 Å, 1 Mn at 2.55–2.59 Å
   O: 1 to 2 Mn at 1.80–2.10 Å, 3 to 5 Sr at 2.38–3.16 Å


# Polymorphs of SrMn2Si2O10 (±10 kJ/mol)

1) P1, 175.4 Å³ per formula unit, energy above the lowest 0.0 kJ/mol; a = 5.311 Å, b = 5.447 Å, c = 13.077 Å, α = 88.9 °, β = 89.3 °, γ = 68.1 °
   Sr: 8 O at 2.46–3.05 Å
   Mn: 6 O at 1.75–2.22 Å
   Si: 4 O at 1.60–1.66 Å
   O: 0 to 2 Mn at 1.75–2.22 Å, 0 to 1 O at 1.32 Å, 0 to 1 Sr at 2.46–3.05 Å, 0 to 2 Si at 1.60–1.66 Å
2) P-1, 170.4 Å³ per formula unit, energy above the lowest 154.6 kJ/mol; a = 5.297 Å, b = 5.371 Å, c = 13.136 Å, α = 90.1 °, β = 90.4 °, γ = 114.2 °
   Sr: 10 O at 2.44–3.28 Å
   Mn: 6 O at 1.83–1.97 Å
   Si: 4 O at 1.59–1.67 Å
   O: 0 to 2 Si at 1.59–1.67 Å, 0 to 2 Mn at 1.83–1.97 Å, 0 to 2 Sr at 2.44–3.28 Å


# Polymorphs of Sr8MgMn6O20 (±5 kcal/mol)

A) P1, 449.3 Å³ per formula unit, energy above the lowest 11.5 kcal/mol; a = 5.593 Å, b = 6.677 Å, c = 13.248 Å, α = 87.6 °, β = 85.5 °, γ = 65.6 °
   Sr: 8 to 10 O at 2.34–3.24 Å
   Mg: 4 O at 1.94–2.02 Å
   Mn: 5 to 6 O at 1.77–2.18 Å, 0 to 1 Mn at 2.55–2.57 Å
   O: 1 to 2 Mn at 1.77–2.18 Å, 2 to 5 Sr at 2.34–3.24 Å, 0 to 1 Mg at 1.94–2.02 Å
B) P1, 460.8 Å³ per formula unit, energy above the lowest 47.6 kcal/mol; a = 5.525 Å, b = 6.447 Å, c = 14.292 Å, α = 84.1 °, β = 85.0 °, γ = 65.7 °
   Sr: 8 to 10 O at 2.33–3.37 Å
   Mg: 5 O at 1.96–2.21 Å
   Mn: 5 to 6 O at 1.82–2.24 Å, 1 to 2 Mn at 2.53–2.58 Å
   O: 1 to 2 Mn at 1.82–2.24 Å, 2 to 4 Sr at 2.33–3.37 Å, 0 to 1 Mg at 1.96–2.21 Å
C) P1, 460.2 Å³ per formula unit, energy above the lowest 46.4 kcal/mol; a = 5.607 Å, b = 6.601 Å, c = 13.477 Å, α = 87.9 °, β = 84.5 °, γ = 67.9 °
   Sr: 7 to 10 O at 2.35–3.38 Å
   Mg: 4 O at 1.95–1.99 Å
   Mn: 5 to 6 O at 1.77–2.19 Å, 1 to 2 Mn at 2.50–2.65 Å
   O: 1 to 2 Mn at 1.77–2.19 Å, 2 to 5 Sr at 2.35–3.38 Å, 0 to 1 Mg at 1.95–1.99 Å
D) P1, 452.1 Å³ per formula unit, energy above the lowest 37.4 kcal/mol; a = 5.519 Å, b = 6.647 Å, c = 13.189 Å, α = 89.5 °, β = 88.1 °, γ = 69.2 °
   Sr: 8 to 11 O at 2.40–3.39 Å
   Mg: 5 O at 1.87–2.24 Å
   Mn: 6 O at 1.76–2.60 Å, 1 to 2 Mn at 2.50–2.79 Å
   O: 1 to 2 Mn at 1.76–2.60 Å, 3 to 5 Sr at 2.40–3.39 Å, 0 to 1 Mg at 1.87–2.24 Å
E) P1, 443.0 Å³ per formula unit, energy above the lowest 8.1 kcal/mol; a = 5.465 Å, b = 6.681 Å, c = 13.256 Å, α = 89.0 °, β = 89.4 °, γ = 66.3 °
   Sr: 8 to 11 O at 2.38–3.36 Å
   Mg: 5 O at 1.92–2.25 Å
   Mn: 6 O at 1.79–2.43 Å, 1 to 2 Mn at 2.48–2.80 Å
   O: 1 to 2 Mn at 1.79–2.43 Å, 2 to 5 Sr at 2.38–3.36 Å, 0 to 1 Mg at 1.92–2.25 Å
F) C2, 461.2 Å³ per formula unit, energy above the lowest 0.0 kcal/mol; a = 5.491 Å, b = 12.286 Å, c = 13.685 Å, β = 92.7 °
   Sr: 8 to 10 O at 2.36–3.15 Å
   Mg: 4 O at 1.93–1.98 Å
   Mn: 5 to 6 O at 1.77–2.12 Å, 1 to 2 Mn at 2.56–2.73 Å
   O: 1 to 2 Mn at 1.77–2.12 Å, 2 to 5 Sr at 2.36–3.15 Å, 0 to 1 Mg at 1.93–1.98 Å
G) P1, 459.6 Å³ per formula unit, energy above the lowest 21.9 kcal/mol; a = 5.445 Å, b = 6.621 Å, c = 14.164 Å, α = 99.3 °, β = 90.3 °, γ = 113.8 °
   Sr: 8 to 10 O at 2.36–3.38 Å
   Mg: 5 O at 1.98–2.24 Å
   Mn: 5 to 6 O at 1.78–2.15 Å, 0 to 2 Mn at 2.49–2.63 Å
   O: 1 to 2 Mn at 1.78–2.15 Å, 2 to 5 Sr at 2.36–3.38 Å, 0 to 1 Mg at 1.98–2.24 Å
H) C2/m, 452.9 Å³ per formula unit, energy above the lowest 60.3 kcal/mol; a = 12.216 Å, b = 5.451 Å, c = 13.602 Å, β = 90.3 °
   Sr: 8 to 10 O at 2.33–3.32 Å
   Mg: 4 O at 1.95 Å
   Mn: 6 O at 1.77–2.17 Å, 1 to 2 Mn at 2.56–2.66 Å
   O: 1 to 2 Mn at 1.77–2.17 Å, 3 to 4 Sr at 2.33–3.32 Å, 0 to 1 Mg at 1.95 Å


# Polymorphs of Sr3MgMn2O7 (±8 kJ/mol)

A) Cm, 193.8 Å³ per formula unit, relative energy 137.5 kJ/mol; a = 12.225 Å, b = 3.712 Å, c = 9.015 Å, β = 108.7 °
   Sr: 7 O at 2.36–3.30 Å
   Mg: 4 O at 1.95–2.01 Å
   Mn: 4 to 5 O at 1.84–2.44 Å
   O: 1 to 2 Mn at 1.84–2.44 Å, 2 to 4 Sr at 2.36–3.30 Å, 0 to 2 Mg at 1.95–2.01 Å
B) Pmm2, 168.2 Å³ per formula unit, relative energy 0.0 kJ/mol; a = 3.715 Å, b = 3.924 Å, c = 11.538 Å
   Sr: 7 to 10 O at 2.36–3.19 Å
   Mg: 5 O at 1.93–2.13 Å
   Mn: 5 to 6 O at 1.86–2.06 Å
   O: 1 to 2 Mn at 1.86–2.06 Å, 2 to 5 Sr at 2.36–3.19 Å, 0 to 2 Mg at 1.93–2.13 Å
C) I-4m2, 172.2 Å³ per formula unit, relative energy 207.3 kJ/mol; a = 3.705 Å, c = 25.087 Å
   Sr: 9 to 12 O at 2.47–3.37 Å
   Mg: 4 O at 2.12 Å
   Mn: 5 O at 1.87–2.00 Å
   O: 0 to 2 Mn at 1.87–2.00 Å, 4 to 5 Sr at 2.47–3.37 Å, 0 to 2 Mg at 2.12 Å


# Reaction energies between solids at 0 K

2 Sr3N2 + 3 ZrI4 ⟶ 6 SrI2 + Zr3N4
Formation energies (eV): Sr3N2 -2.964; ZrI4 -5.165; SrI2 -5.885; Zr3N4 -11.784.
ΔE = 6×(-5.885) + 1×(-11.784) − 2×(-2.964) − 3×(-5.165) ≈ -25.67 ± 0.9 eV

4 Ag3N + 3 ZrI4 ⟶ 12 AgI + Zr3N4
Formation energies (eV): Ag3N 3.303; ZrI4 -5.165; AgI -0.646; Zr3N4 -11.784.
ΔE = 12×(-0.646) + 1×(-11.784) − 4×(3.303) − 3×(-5.165) ≈ -17.25 ± 1.1 eV

2 GaI3 + Lu2S3 ⟶ Ga2S3 + 2 LuI3
Formation energies (eV): GaI3 -2.33; Lu2S3 -11.69; Ga2S3 -4.34; LuI3 -5.78.
ΔE = 1×(-4.34) + 2×(-5.78) − 2×(-2.33) − 1×(-11.69) = 0.45 ± 0.3 eV

Mg3N2 + 2 YI3 ⟶ 3 MgI2 + 2 YN
Formation energies (eV): Mg3N2 -4.535; YI3 -6.544; MgI2 -3.808; YN -3.855.
ΔE = 3×(-3.808) + 2×(-3.855) − 1×(-4.535) − 2×(-6.544) ≈ -1.51 ± 0.4 eV

3 Rb2Se + Ga2Te3 ⟶ 3 Rb2Te + Ga2Se3
Formation energies (eV): Rb2Se -3.75; Ga2Te3 -2.04; Rb2Te -3.52; Ga2Se3 -3.71.
ΔE = 3×(-3.52) + 1×(-3.71) − 3×(-3.75) − 1×(-2.04) = -0.98 ± 0.4 eV

Zn3N2 + Sc2Te3 ⟶ 3 ZnTe + 2 ScN
Formation energies (eV): Zn3N2 -0.239; Sc2Te3 -7.156; ZnTe -1.214; ScN -4.271.
ΔE = 3×(-1.214) + 2×(-4.271) − 1×(-0.239) − 1×(-7.156) ≈ -4.79 ± 0.3 eV